## Relaxed crystal structure (computed, ±0.03 eV/atom)

MgFe2Sb2O8
Space group P1 (No. 1), 13 atoms in the conventional cell
Cell: a = 5.904 Å, b = 5.914 Å, c = 6.122 Å, α = 63.07 °, β = 63.05 °, γ = 67.14 °
Mg ×1 at 0.1969 0.2005 0.5263
Fe ×1 at 0.4905 0.4919 0.7651
Fe ×1 at 0.9030 0.9030 0.5893
Sb ×1 at 0.5306 0.5310 0.2125
Sb ×1 at 0.9414 0.9415 0.0606
O ×1 at 0.8234 0.1931 0.7628
O ×1 at 0.8117 0.1864 0.2487
O ×1 at 0.3496 0.3537 0.1621
O ×1 at 0.3725 0.3749 0.5855
O ×1 at 0.6795 0.6772 0.8434
O ×1 at 0.7098 0.7083 0.2832
O ×1 at 0.1939 0.8263 0.7612
O ×1 at 0.1876 0.8146 0.2469
Volume 165.3 Å³ per formula unit, formation energy -1.612 eV/atom